## Relaxed crystal structures (computed, machine-learned potential, ±0.03 eV/atom)

Li3CrFe3O8
Space group P-1 (No. 2), 30 atoms in the conventional cell
Cell: a = 5.094 Å, b = 7.714 Å, c = 7.752 Å, α = 93.84 °, β = 109.16 °, γ = 96.38 °
Li ×1 at 0.0000 0.0000 0.0000
Li ×2 at 0.8820 0.6219 0.8854
Li ×2 at 0.3764 0.1193 0.3721
Li ×1 at 0.5000 0.5000 0.5000
Cr ×2 at 0.0701 0.6874 0.5618
Fe ×2 at 0.3158 0.4329 0.8127
Fe ×2 at 0.4225 0.8125 0.9452
Fe ×2 at 0.1872 0.0647 0.6914
O ×2 at 0.5709 0.0214 0.8477
O ×2 at 0.7072 0.4139 0.9801
O ×2 at 0.4361 0.6555 0.7131
O ×2 at 0.2967 0.2826 0.5860
O ×2 at 0.2002 0.9007 0.4838
O ×2 at 0.9611 0.1620 0.2284
O ×2 at 0.0730 0.5195 0.3595
O ×2 at 0.1890 0.2185 0.9063
Volume 142.1 Å³ per formula unit, formation energy -1.931 eV/atom

Li2Cr3FeO8
Space group P4_332 (No. 212), 56 atoms in the conventional cell
Cell: a = 8.152 Å
Li ×8 at 0.0013 0.5013 0.9987
Cr ×12 at 0.8733 0.3767 0.6250
Fe ×4 at 0.8750 0.6250 0.3750
O ×24 at 0.8825 0.3936 0.3852
O ×8 at 0.8882 0.8882 0.8882
Volume 135.4 Å³ per formula unit, formation energy -2.104 eV/atom

Li5CrFe4P10O35
Space group P1 (No. 1), 110 atoms in the conventional cell
Cell: a = 4.797 Å, b = 6.931 Å, c = 40.156 Å, α = 90.08 °, β = 90.02 °, γ = 109.29 °
Li: neighbours 4 O at 1.92–2.06 Å
Cr: neighbours 6 O at 1.94–2.00 Å
Fe: neighbours 6 O at 1.94–2.06 Å
P: neighbours 4 O at 1.50–1.61 Å
O: neighbours 1 to 2 P at 1.50–1.61 Å, 0 to 1 Li at 1.92–2.06 Å, 0 to 1 Fe at 1.94–2.06 Å, 0 to 1 Cr at 1.94–2.00 Å
Volume 630.0 Å³ per formula unit, formation energy -2.444 eV/atom

Li2CrFeP2O8
Space group P2_1/m (No. 11), 28 atoms in the conventional cell
Cell: a = 4.683 Å, b = 5.861 Å, c = 10.564 Å, β = 91.63 °
Li ×2 at 0.5000 0.0000 0.5000
Li ×2 at 0.0000 0.0000 0.0000
Cr ×2 at 0.9895 0.2500 0.2745
Fe ×2 at 0.4844 0.2500 0.7796
P ×2 at 0.0860 0.7500 0.4013
P ×2 at 0.5776 0.2500 0.0874
O ×2 at 0.7819 0.2500 0.4648
O ×2 at 0.7610 0.7500 0.3974
O ×2 at 0.2565 0.2500 0.0830
O ×2 at 0.2896 0.7500 0.0435
O ×4 at 0.2152 0.9596 0.3320
O ×4 at 0.7129 0.4550 0.1626
Volume 144.9 Å³ per formula unit, formation energy -2.408 eV/atom

Li4Cr2Fe3Sb3O16
Space group P1 (No. 1), 28 atoms in the conventional cell
Cell: a = 5.980 Å, b = 6.038 Å, c = 9.380 Å, α = 91.53 °, β = 90.37 °, γ = 119.15 °
Li ×1 at 0.3456 0.6851 0.1219
Li ×1 at 0.0888 0.1792 0.0369
Li ×1 at 0.0109 0.0097 0.4974
Li ×1 at 0.6732 0.3478 0.5986
Cr ×1 at 0.3213 0.6480 0.5063
Cr ×1 at 0.6538 0.3052 0.0188
Fe ×1 at 0.1637 0.3298 0.7753
Fe ×1 at 0.3322 0.1586 0.2878
Fe ×1 at 0.8187 0.1538 0.2898
Sb ×1 at 0.1636 0.8243 0.7922
Sb ×1 at 0.6607 0.8232 0.7913
Sb ×1 at 0.8262 0.6508 0.2807
O ×1 at 0.1497 0.8131 0.3989
O ×1 at 0.4751 0.9572 0.6650
O ×1 at 0.3409 0.6770 0.9038
O ×1 at 0.9837 0.9700 0.6837
O ×1 at 0.9790 0.9732 0.1849
O ×1 at 0.6630 0.8190 0.3986
O ×1 at 0.0411 0.5320 0.6578
O ×1 at 0.4933 0.5332 0.6566
O ×1 at 0.8321 0.6582 0.8945
O ×1 at 0.1557 0.3233 0.4048
O ×1 at 0.5220 0.4796 0.1477
O ×1 at 0.9589 0.4682 0.1501
O ×1 at 0.6793 0.3474 0.3964
O ×1 at 0.3183 0.1472 0.9002
O ×1 at 0.5238 0.0409 0.1530
O ×1 at 0.8252 0.1450 0.8991
Volume 295.6 Å³ per formula unit, formation energy -1.895 eV/atom

Li2Cr2FeSbO8
Space group Cm (No. 8), 56 atoms in the conventional cell
Cell: a = 10.132 Å, b = 5.842 Å, c = 9.504 Å, β = 90.26 °
Li ×2 at 0.1655 0.5000 0.4125
Li ×2 at 0.3332 0.0000 0.9081
Li ×2 at 0.0012 0.0000 0.9975
Li ×2 at 0.4998 0.5000 0.4967
Cr ×2 at 0.3290 0.5000 0.7206
Cr ×4 at 0.0845 0.2555 0.7207
Cr ×2 at 0.1727 0.0000 0.2205
Fe ×4 at 0.4159 0.2443 0.2210
Sb ×2 at 0.1675 0.5000 0.9932
Sb ×2 at 0.3319 0.0000 0.4966
O ×2 at 0.4997 0.5000 0.8129
O ×2 at 0.0023 0.0000 0.3105
O ×2 at 0.3332 0.5000 0.1006
O ×4 at 0.0862 0.2494 0.1016
O ×2 at 0.1646 0.0000 0.6039
O ×4 at 0.4158 0.2522 0.6035
O ×2 at 0.0184 0.5000 0.8498
O ×4 at 0.2405 0.7224 0.8488
O ×2 at 0.4813 0.0000 0.3577
O ×4 at 0.2567 0.7790 0.3532
O ×2 at 0.1656 0.5000 0.6144
O ×2 at 0.3350 0.0000 0.1121
Volume 140.6 Å³ per formula unit, formation energy -2.129 eV/atom